Relaxed crystal structure (calculated, ±0.7 kcal/mol per atom)

MgMoW2Se4S2
Space group P3m1 (No. 156), 10 atoms in the conventional cell
Cell: a = 3.231 Å, c = 21.739 Å
Mg ×1 at 0.6667 0.3333 0.8489; neighbours 2 Se at 2.84–2.90 Å
Mo ×1 at 0.3333 0.6667 0.0570; neighbours 6 Se at 2.51 Å
W ×1 at 0.3333 0.6667 0.6377; neighbours 6 Se at 2.52 Å
W ×1 at 0.6667 0.3333 0.3471; neighbours 6 S at 2.42 Å
Se ×1 at 0.6667 0.3333 0.9793; neighbours 3 Mo at 2.52 Å, 1 Mg at 2.84 Å
Se ×1 at 0.6667 0.3333 0.5599; neighbours 3 W at 2.52 Å
Se ×1 at 0.6667 0.3333 0.1344; neighbours 3 Mo at 2.51 Å
Se ×1 at 0.6667 0.3333 0.7156; neighbours 3 W at 2.52 Å, 1 Mg at 2.90 Å
S ×1 at 0.3333 0.6667 0.4180; neighbours 3 W at 2.42 Å
S ×1 at 0.3333 0.6667 0.2761; neighbours 3 W at 2.42 Å
Volume 196.5 Å³ per formula unit, formation energy −152 kcal/mol

* * *

Crystal structures of MoWSe3S (±4 kJ/mol)

a) P3m1, 156.2 Å³ per formula unit, relative energy 0.8 kJ/mol
   Mo: 6 Se at 2.51 Å
   W: 0 to 6 S at 2.42 Å, 0 to 6 Se at 2.52 Å
   Se: 0 to 3 Mo at 2.51 Å, 0 to 3 W at 2.52 Å
   S: 3 W at 2.42 Å

b) P3m1, 155.8 Å³ per formula unit, relative energy 9.6 kJ/mol
   Mo: 0 to 6 Se at 2.51 Å, 0 to 6 S at 2.42 Å
   W: 6 Se at 2.52 Å
   Se: 0 to 3 W at 2.52 Å, 0 to 3 Mo at 2.51 Å
   S: 3 Mo at 2.42 Å

c) P3m1, 158.0 Å³ per formula unit, relative energy 9.8 kJ/mol
   Mo: 0 to 6 S at 2.42 Å, 0 to 6 Se at 2.51 Å
   W: 6 Se at 2.52 Å
   Se: 0 to 3 W at 2.52 Å, 0 to 3 Mo at 2.51 Å
   S: 3 Mo at 2.42 Å

d) P3m1, 156.1 Å³ per formula unit, relative energy 10.0 kJ/mol
   Mo: 0 to 6 Se at 2.51 Å, 0 to 6 S at 2.42 Å
   W: 6 Se at 2.52 Å
   Se: 0 to 3 W at 2.52 Å, 0 to 3 Mo at 2.51 Å
   S: 3 Mo at 2.42 Å

e) P3m1, 156.3 Å³ per formula unit, relative energy 1.1 kJ/mol
   Mo: 6 Se at 2.51 Å
   W: 0 to 6 Se at 2.52 Å, 0 to 6 S at 2.42 Å
   Se: 0 to 3 Mo at 2.51 Å, 0 to 3 W at 2.52 Å
   S: 3 W at 2.42 Å

f) P3m1, 158.0 Å³ per formula unit, relative energy 9.5 kJ/mol
   Mo: 0 to 6 S at 2.42 Å, 0 to 6 Se at 2.51 Å
   W: 6 Se at 2.52 Å
   Se: 0 to 3 W at 2.52 Å, 0 to 3 Mo at 2.51 Å
   S: 3 Mo at 2.42 Å

g) P3m1, 157.8 Å³ per formula unit, relative energy 0.0 kJ/mol
   Mo: 6 Se at 2.51 Å
   W: 0 to 6 S at 2.42 Å, 0 to 6 Se at 2.52 Å
   Se: 0 to 3 Mo at 2.51 Å, 0 to 3 W at 2.52 Å
   S: 3 W at 2.42 Å

h) P3m1, 155.5 Å³ per formula unit, relative energy 9.9 kJ/mol
   Mo: 0 to 6 Se at 2.51 Å, 0 to 6 S at 2.42 Å
   W: 6 Se at 2.52 Å
   Se: 0 to 3 W at 2.52 Å, 0 to 3 Mo at 2.51 Å
   S: 3 Mo at 2.42 Å

* * *

Crystal structures of MoWSeS3 (±0.9 kcal/mol)

a) P3m1, 147.7 Å³ per formula unit, energy above the lowest 0.0 kcal/mol
   Mo: 0 to 6 Se at 2.50 Å, 0 to 6 S at 2.40 Å
   W: 6 S at 2.41 Å
   Se: 3 Mo at 2.50 Å
   S: 0 to 3 Mo at 2.40 Å, 0 to 3 W at 2.41 Å
b) P3m1, 146.0 Å³ per formula unit, energy above the lowest 2.4 kcal/mol
   Mo: 6 S at 2.40 Å
   W: 0 to 6 S at 2.41 Å, 0 to 6 Se at 2.51 Å
   Se: 3 W at 2.51 Å
   S: 0 to 3 Mo at 2.40 Å, 0 to 3 W at 2.41 Å
c) P3m1, 146.1 Å³ per formula unit, energy above the lowest 2.5 kcal/mol
   Mo: 6 S at 2.40 Å
   W: 0 to 6 S at 2.41 Å, 0 to 6 Se at 2.51 Å
   Se: 3 W at 2.51 Å
   S: 0 to 3 W at 2.41 Å, 0 to 3 Mo at 2.40 Å
d) P3m1, 146.1 Å³ per formula unit, energy above the lowest 0.2 kcal/mol
   Mo: 0 to 6 Se at 2.50 Å, 0 to 6 S at 2.40 Å
   W: 6 S at 2.41 Å
   Se: 3 Mo at 2.50 Å
   S: 0 to 3 Mo at 2.40 Å, 0 to 3 W at 2.41 Å

* * *

Crystal structures of Mo3WSe4S4 (±8 kJ/mol)

A) P3m1, 303.5 Å³ per formula unit, relative energy 19.8 kJ/mol
   Mo: 0 to 6 S at 2.41 Å, 0 to 6 Se at 2.51 Å
   W: 6 Se at 2.51 Å
   Se: 0 to 3 Mo at 2.51 Å, 0 to 3 W at 2.51 Å
   S: 3 Mo at 2.41 Å
B) P3m1, 303.6 Å³ per formula unit, relative energy 20.3 kJ/mol
   Mo: 0 to 6 S at 2.41 Å, 0 to 6 Se at 2.51 Å
   W: 6 Se at 2.51 Å
   Se: 0 to 3 W at 2.51 Å, 0 to 3 Mo at 2.51 Å
   S: 3 Mo at 2.41 Å
C) P3m1, 307.0 Å³ per formula unit, relative energy 19.4 kJ/mol
   Mo: 0 to 6 S at 2.41 Å, 0 to 6 Se at 2.51 Å
   W: 6 Se at 2.51 Å
   Se: 0 to 3 Mo at 2.51 Å, 0 to 3 W at 2.51 Å
   S: 3 Mo at 2.41 Å
D) P3m1, 302.9 Å³ per formula unit, relative energy 0.6 kJ/mol
   Mo: 0 to 6 Se at 2.51 Å, 0 to 6 S at 2.41 Å
   W: 6 S at 2.41 Å
   Se: 3 Mo at 2.51 Å
   S: 0 to 3 W at 2.41 Å, 0 to 3 Mo at 2.41 Å
E) P3m1, 307.0 Å³ per formula unit, relative energy 0.0 kJ/mol
   Mo: 0 to 6 S at 2.41 Å, 0 to 6 Se at 2.51 Å
   W: 6 S at 2.41 Å
   Se: 3 Mo at 2.51 Å
   S: 0 to 3 W at 2.41 Å, 0 to 3 Mo at 2.41 Å
F) P3m1, 302.8 Å³ per formula unit, relative energy 20.2 kJ/mol
   Mo: 0 to 6 S at 2.41 Å, 0 to 6 Se at 2.51 Å
   W: 6 Se at 2.51 Å
   Se: 0 to 3 Mo at 2.51 Å, 0 to 3 W at 2.51 Å
   S: 3 Mo at 2.41 Å
G) P3m1, 299.8 Å³ per formula unit, relative energy 2.4 kJ/mol
   Mo: 0 to 6 Se at 2.51 Å, 0 to 6 S at 2.41 Å
   W: 6 S at 2.42 Å
   Se: 3 Mo at 2.51 Å
   S: 0 to 3 Mo at 2.41 Å, 0 to 3 W at 2.42 Å
H) P3m1, 299.5 Å³ per formula unit, relative energy 20.6 kJ/mol
   Mo: 0 to 6 Se at 2.51 Å, 0 to 6 S at 2.41 Å
   W: 6 Se at 2.51 Å
   Se: 0 to 3 W at 2.51 Å, 0 to 3 Mo at 2.51 Å
   S: 3 Mo at 2.41 Å

* * *

Crystal structures of MgMo3WSe2S6 (±7 meV/atom)

a) P1, 325.7 Å³ per formula unit, energy above the lowest 15 meV/atom; a = 3.185 Å, b = 3.185 Å, c = 37.096 Å, α = 89.1 °, β = 88.2 °, γ = 60.0 °
   Mg: 2 S at 2.68 Å
   Mo: 0 to 6 S at 2.40 Å, 0 to 6 Se at 2.50 Å
   W: 6 S at 2.41 Å
   Se: 3 Mo at 2.50 Å
   S: 0 to 3 Mo at 2.40 Å, 0 to 3 W at 2.41 Å, 0 to 1 Mg at 2.68 Å

b) P1, 325.7 Å³ per formula unit, energy above the lowest 23 meV/atom; a = 3.179 Å, b = 3.179 Å, c = 37.221 Å, α = 88.9 °, β = 88.2 °, γ = 60.0 °
   Mg: 1 S at 2.75 Å, 1 Se at 2.84 Å
   Mo: 0 to 6 S at 2.40 Å, 0 to 6 Se at 2.50 Å
   W: 6 S at 2.41 Å
   Se: 3 Mo at 2.50 Å, 0 to 1 Mg at 2.84 Å
   S: 0 to 3 Mo at 2.40 Å, 0 to 3 W at 2.41 Å, 0 to 1 Mg at 2.75 Å

c) Cm, 240.0 Å³ per formula unit, energy above the lowest 0 meV/atom; a = 5.512 Å, b = 3.182 Å, c = 27.430 Å, β = 93.9 °
   Mg: 1 S at 2.69 Å, 1 Se at 2.85 Å
   Mo: 0 to 6 S at 2.40 Å, 0 to 6 Se at 2.50 Å
   W: 6 S at 2.41 Å
   Se: 3 Mo at 2.50 Å, 0 to 1 Mg at 2.85 Å
   S: 0 to 3 Mo at 2.40 Å, 0 to 1 Mg at 2.69 Å, 0 to 3 W at 2.41 Å

* * *

Crystal structures of Mo2WSe2S4 (±1.4 kcal/mol)

a) P-6m2, 245.8 Å³ per formula unit, energy above the lowest 4.7 kcal/mol; a = 3.190 Å, c = 27.896 Å
   Mo: 6 S at 2.41 Å
   W: 6 Se at 2.51 Å
   Se: 3 W at 2.51 Å
   S: 3 Mo at 2.41 Å
b) P3m1, 242.5 Å³ per formula unit, energy above the lowest 0.3 kcal/mol; a = 3.187 Å, c = 27.563 Å
   Mo: 0 to 6 S at 2.41 Å, 0 to 6 Se at 2.50 Å
   W: 6 S at 2.41 Å
   Se: 3 Mo at 2.50 Å
   S: 0 to 3 W at 2.41 Å, 0 to 3 Mo at 2.41 Å
c) P3m1, 245.5 Å³ per formula unit, energy above the lowest 0.0 kcal/mol; a = 3.187 Å, c = 27.908 Å
   Mo: 0 to 6 S at 2.41 Å, 0 to 6 Se at 2.50 Å
   W: 6 S at 2.41 Å
   Se: 3 Mo at 2.50 Å
   S: 0 to 3 Mo at 2.41 Å, 0 to 3 W at 2.41 Å
d) P3m1, 241.3 Å³ per formula unit, energy above the lowest 0.2 kcal/mol; a = 3.189 Å, c = 27.406 Å
   Mo: 0 to 6 Se at 2.50 Å, 0 to 6 S at 2.41 Å
   W: 6 S at 2.41 Å
   Se: 3 Mo at 2.50 Å
   S: 0 to 3 Mo at 2.41 Å, 0 to 3 W at 2.41 Å
e) P3m1, 242.5 Å³ per formula unit, energy above the lowest 4.8 kcal/mol; a = 3.190 Å, c = 27.519 Å
   Mo: 6 S at 2.41 Å
   W: 6 Se at 2.51 Å
   Se: 3 W at 2.51 Å
   S: 3 Mo at 2.41 Å

* * *

Crystal structures of MgMoW3Se6S2 (±2 kcal/mol)

1) R3m, 257.2 Å³ per formula unit, relative energy 0.0 kcal/mol
   Mg: 2 Se at 2.89 Å
   Mo: 6 Se at 2.51 Å
   W: 0 to 6 Se at 2.52 Å, 0 to 6 S at 2.42 Å
   Se: 0 to 3 Mo at 2.51 Å, 0 to 3 W at 2.52 Å, 0 to 1 Mg at 2.89 Å
   S: 3 W at 2.42 Å
2) P1, 342.5 Å³ per formula unit, relative energy 4.8 kcal/mol
   Mg: 1 S at 2.73 Å, 1 Se at 2.90 Å
   Mo: 6 Se at 2.51 Å
   W: 0 to 6 Se at 2.52 Å, 0 to 6 S at 2.42 Å
   Se: 0 to 3 Mo at 2.51 Å, 0 to 3 W at 2.52 Å, 0 to 1 Mg at 2.90 Å
   S: 3 W at 2.42 Å, 0 to 1 Mg at 2.73 Å
3) Cm, 354.7 Å³ per formula unit, relative energy 3.7 kcal/mol
   Mg: 1 S at 2.74 Å, 1 Se at 2.83 Å
   Mo: 6 Se at 2.52 Å
   W: 0 to 6 Se at 2.52 Å, 0 to 6 S at 2.42 Å
   Se: 0 to 3 Mo at 2.52 Å, 0 to 1 Mg at 2.83 Å, 0 to 3 W at 2.52 Å
   S: 3 W at 2.42 Å, 0 to 1 Mg at 2.74 Å

* * *

Crystal structures of MoWSe2S2 (±4 kJ/mol)

A) P-3m1, 153.6 Å³ per formula unit, energy above the lowest 0.0 kJ/mol
   Mo: 6 Se at 2.51 Å
   W: 6 S at 2.41 Å
   Se: 3 Mo at 2.51 Å
   S: 3 W at 2.41 Å
B) P3m1, 152.1 Å³ per formula unit, energy above the lowest 10.5 kJ/mol
   Mo: 0 to 6 S at 2.41 Å, 0 to 6 Se at 2.51 Å
   W: 0 to 6 S at 2.42 Å, 0 to 6 Se at 2.51 Å
   Se: 0 to 3 W at 2.51 Å, 0 to 3 Mo at 2.51 Å
   S: 0 to 3 Mo at 2.41 Å, 0 to 3 W at 2.42 Å
C) P-3m1, 150.0 Å³ per formula unit, energy above the lowest 19.7 kJ/mol
   Mo: 6 S at 2.41 Å
   W: 6 Se at 2.51 Å
   Se: 3 W at 2.51 Å
   S: 3 Mo at 2.41 Å